# Crystal structures (calculated, machine-learned potential, ±5 kJ/mol per atom)

### CuH12N2Cl4O2
Space group P1 (No. 1), 42 atoms in the conventional cell
Cell: a = 7.492 Å, b = 7.500 Å, c = 7.875 Å, α = 90.02 °, β = 90.03 °, γ = 90.07 °
Cu ×1 at 0.9971 0.9913 0.9965; neighbours 2 O at 1.94 Å, 3 Cl at 2.27–2.90 Å
Cu ×1 at 0.4971 0.4932 0.4965; neighbours 2 O at 1.94 Å, 3 Cl at 2.27–2.90 Å
H ×1 at 0.0722 0.9166 0.6773; neighbours 1 O at 0.98 Å
H ×1 at 0.0728 0.9174 0.3155; neighbours 1 O at 0.98 Å
H ×1 at 0.0832 0.4218 0.6717; neighbours 1 N at 1.03 Å
H ×1 at 0.0838 0.4208 0.3215; neighbours 1 N at 1.03 Å
H ×1 at 0.4124 0.9196 0.3219; neighbours 1 N at 1.03 Å
H ×1 at 0.4219 0.0774 0.8212; neighbours 1 N at 1.03 Å
H ×1 at 0.4208 0.0777 0.1714; neighbours 1 N at 1.03 Å
H ×1 at 0.4236 0.4181 0.8156; neighbours 1 O at 0.98 Å
H ×1 at 0.4229 0.4176 0.1771; neighbours 1 O at 0.98 Å
H ×1 at 0.4133 0.9187 0.6712; neighbours 1 N at 1.03 Å
H ×1 at 0.5723 0.5684 0.8157; neighbours 1 O at 0.98 Å
H ×1 at 0.5717 0.5678 0.1775; neighbours 1 O at 0.98 Å
H ×1 at 0.5699 0.9109 0.1708; neighbours 1 N at 1.03 Å
H ×1 at 0.5711 0.9106 0.8223; neighbours 1 N at 1.03 Å
H ×1 at 0.5806 0.0679 0.6711; neighbours 1 N at 1.03 Å
H ×1 at 0.5797 0.0688 0.3215; neighbours 1 N at 1.03 Å
H ×1 at 0.0654 0.5788 0.8219; neighbours 1 N at 1.03 Å
H ×1 at 0.0661 0.5780 0.1714; neighbours 1 N at 1.03 Å
H ×1 at 0.9085 0.5617 0.6711; neighbours 1 N at 1.03 Å
H ×1 at 0.9088 0.5603 0.3215; neighbours 1 N at 1.03 Å
H ×1 at 0.9224 0.0655 0.6770; neighbours 1 O at 0.98 Å
H ×1 at 0.9231 0.0662 0.3158; neighbours 1 O at 0.98 Å
H ×1 at 0.9251 0.4040 0.8210; neighbours 1 N at 1.03 Å
H ×1 at 0.9262 0.4029 0.1714; neighbours 1 N at 1.03 Å
N ×1 at 0.9955 0.4916 0.7465; neighbours 4 H at 1.03 Å
N ×1 at 0.9962 0.4905 0.2464; neighbours 4 H at 1.03 Å
N ×1 at 0.4967 0.9936 0.7464; neighbours 4 H at 1.03 Å
N ×1 at 0.4957 0.9943 0.2464; neighbours 4 H at 1.03 Å
Cl ×1 at 0.2093 0.7746 0.9966; neighbours 1 Cu at 2.28 Å
Cl ×1 at 0.2253 0.7689 0.4965; neighbours 1 Cu at 2.90 Å
Cl ×1 at 0.2744 0.2663 0.9957
Cl ×1 at 0.2803 0.2807 0.4970; neighbours 1 Cu at 2.27 Å
Cl ×1 at 0.7143 0.7053 0.4960; neighbours 1 Cu at 2.27 Å
Cl ×1 at 0.7187 0.7215 0.9972; neighbours 1 Cu at 2.90 Å
Cl ×1 at 0.7704 0.2132 0.4964
Cl ×1 at 0.7848 0.2078 0.9964; neighbours 1 Cu at 2.27 Å
O ×1 at 0.9973 0.9911 0.7495; neighbours 2 H at 0.98 Å, 1 Cu at 1.94 Å
O ×1 at 0.0010 0.9950 0.2434; neighbours 2 H at 0.98 Å, 1 Cu at 1.94 Å
O ×1 at 0.5009 0.4902 0.7434; neighbours 2 H at 0.98 Å, 1 Cu at 1.94 Å
O ×1 at 0.5001 0.4898 0.2496; neighbours 2 H at 0.98 Å, 1 Cu at 1.94 Å
Volume 221.2 Å³ per formula unit, formation energy −1641 kJ/mol

### H4PO4
Space group Pccn (No. 56), 72 atoms in the conventional cell
Cell: a = 6.527 Å, b = 11.488 Å, c = 9.473 Å
P ×8 at 0.4155 0.2387 0.7911; neighbours 3 O at 1.51–1.57 Å, 1 P at 2.18 Å
H ×8 at 0.1316 0.5994 0.5890; neighbours 1 O at 1.02 Å
H ×8 at 0.1523 0.4716 0.6671; neighbours 1 O at 1.01 Å
H ×8 at 0.3527 0.5561 0.6496; neighbours 1 O at 1.01 Å
H ×8 at 0.4991 0.2746 0.5723; neighbours 1 O at 1.00 Å
O ×8 at 0.2232 0.5285 0.6018; neighbours 3 H at 1.01 Å
O ×8 at 0.4993 0.2920 0.9248; neighbours 1 P at 1.51 Å
O ×8 at 0.4598 0.1108 0.7710; neighbours 1 P at 1.51 Å
O ×8 at 0.4970 0.3147 0.6660; neighbours 1 H at 1.00 Å, 1 P at 1.57 Å
Volume 88.8 Å³ per formula unit, formation energy −1282 kJ/mol

### Li2SrPb
Space group Fm-3m (No. 225), 16 atoms in the conventional cell
Cell: a = 7.146 Å
Sr ×4 at 0.0000 0.0000 0.5000; neighbours 8 Li at 3.09 Å, 6 Pb at 3.57 Å
Li ×8 at 0.7500 0.7500 0.7500; neighbours 4 Sr at 3.09 Å, 4 Pb at 3.09 Å
Pb ×4 at 0.0000 0.0000 0.0000; neighbours 8 Li at 3.09 Å, 6 Sr at 3.57 Å
Volume 91.2 Å³ per formula unit, formation energy −186 kJ/mol
Same arrangement of atoms: CaCeAg2, Li2ZnTl, ScZnHg2, Mg2DyHo

### Mg2TeS
Space group R3m (No. 160), 12 atoms in the conventional cell
Cell: a = 4.241 Å, c = 20.975 Å
Mg ×3 at 0.0000 0.0000 0.0091; neighbours 3 S at 2.54 Å, 1 Te at 2.76 Å
Mg ×3 at 0.3333 0.6667 0.1565; neighbours 1 S at 2.43 Å, 3 Te at 2.70 Å
Te ×3 at 0.6667 0.3333 0.2106; neighbours 4 Mg at 2.70–2.76 Å
S ×3 at 0.3333 0.6667 0.0405; neighbours 4 Mg at 2.43–2.54 Å
Volume 108.9 Å³ per formula unit, formation energy −509 kJ/mol
Same arrangement of atoms: AlGaAs2, AgInSe2, ZnCdSe2, In2SbAs

### Fe13Ti11O36
Space group P1 (No. 1), 60 atoms in the conventional cell
Cell: a = 5.481 Å, b = 10.131 Å, c = 11.531 Å, α = 77.44 °, β = 82.24 °, γ = 89.46 °
Ti ×1 at 0.1805 0.9376 0.2360; neighbours 6 O at 1.87–2.11 Å
Ti ×1 at 0.3276 0.3082 0.7656; neighbours 6 O at 1.86–2.09 Å
Ti ×1 at 0.3244 0.8076 0.7629; neighbours 6 O at 1.86–2.13 Å
Ti ×1 at 0.0063 0.8563 0.5708; neighbours 6 O at 1.84–2.20 Å
Ti ×1 at 0.6554 0.4804 0.0957; neighbours 6 O at 1.85–2.16 Å
Ti ×1 at 0.3372 0.5246 0.9027; neighbours 6 O at 1.86–2.09 Å
Ti ×1 at 0.9922 0.1406 0.4342; neighbours 6 O at 1.85–2.07 Å
Ti ×1 at 0.6779 0.6878 0.2389; neighbours 6 O at 1.84–2.21 Å
Ti ×1 at 0.6690 0.1940 0.2321; neighbours 6 O at 1.86–2.20 Å
Ti ×1 at 0.0140 0.3600 0.5680; neighbours 6 O at 1.84–2.11 Å
Ti ×1 at 0.3422 0.0220 0.9032; neighbours 6 O at 1.86–2.09 Å
Fe ×1 at 0.6668 0.9799 0.0936; neighbours 6 O at 1.92–2.14 Å
Fe ×1 at 0.9944 0.6385 0.4306; neighbours 6 O at 1.94–2.14 Å
Fe ×1 at 0.5088 0.6057 0.5674; neighbours 6 O at 2.02–2.19 Å
Fe ×1 at 0.4933 0.8913 0.4278; neighbours 6 O at 1.99–2.19 Å
Fe ×1 at 0.8358 0.7773 0.9031; neighbours 6 O at 1.98–2.20 Å
Fe ×1 at 0.8385 0.2737 0.9040; neighbours 6 O at 2.03–2.18 Å
Fe ×1 at 0.8269 0.5581 0.7616; neighbours 6 O at 2.04–2.19 Å
Fe ×1 at 0.1669 0.4423 0.2388; neighbours 6 O at 1.99–2.20 Å
Fe ×1 at 0.1617 0.7294 0.0982; neighbours 6 O at 2.02–2.23 Å
Fe ×1 at 0.1563 0.2251 0.0976; neighbours 6 O at 2.04–2.23 Å
Fe ×1 at 0.5075 0.1070 0.5718; neighbours 6 O at 2.00–2.23 Å
Fe ×1 at 0.4968 0.3906 0.4293; neighbours 6 O at 2.04–2.21 Å
Fe ×1 at 0.8275 0.0620 0.7635; neighbours 6 O at 2.03–2.22 Å
O ×1 at 0.1393 0.8261 0.3902; neighbours 2 Ti at 1.87–2.20 Å, 2 Fe at 2.00–2.18 Å
O ×1 at 0.9211 0.8694 0.1723; neighbours 2 Ti at 1.89–2.21 Å, 2 Fe at 1.97–2.16 Å
O ×1 at 0.7636 0.9727 0.5068; neighbours 2 Ti at 1.89–2.07 Å, 2 Fe at 2.10–2.12 Å
O ×1 at 0.6474 0.7232 0.3914; neighbours 1 Ti at 1.86 Å, 3 Fe at 1.99–2.16 Å
O ×1 at 0.4682 0.9784 0.7402; neighbours 2 Ti at 1.86–2.05 Å, 2 Fe at 2.08–2.22 Å
O ×1 at 0.4725 0.4799 0.7380; neighbours 2 Ti at 1.86–2.09 Å, 2 Fe at 2.08–2.18 Å
O ×1 at 0.3416 0.7785 0.6076; neighbours 2 Ti at 1.87–2.05 Å, 2 Fe at 2.08–2.19 Å
O ×1 at 0.2457 0.5218 0.4971; neighbours 3 Fe at 1.94–2.10 Å, 1 Ti at 2.04 Å
O ×1 at 0.0951 0.6406 0.8390; neighbours 2 Ti at 1.88–2.08 Å, 2 Fe at 2.09–2.15 Å
O ×1 at 0.9871 0.3861 0.7249; neighbours 2 Ti at 1.87–2.09 Å, 2 Fe at 2.04–2.18 Å
O ×1 at 0.9865 0.8872 0.7230; neighbours 2 Ti at 1.84–2.08 Å, 2 Fe at 2.08–2.19 Å
O ×1 at 0.7996 0.6505 0.0719; neighbours 2 Ti at 1.85–2.06 Å, 2 Fe at 2.07–2.23 Å
O ×1 at 0.8147 0.1561 0.0722; neighbours 3 Fe at 1.92–2.08 Å, 1 Ti at 2.02 Å
O ×1 at 0.8612 0.6866 0.5930; neighbours 1 Ti at 1.85 Å, 3 Fe at 2.07–2.19 Å
O ×1 at 0.6853 0.9470 0.9352; neighbours 3 Fe at 1.92–2.12 Å, 1 Ti at 2.07 Å
O ×1 at 0.6759 0.4473 0.9420; neighbours 2 Ti at 1.86–2.08 Å, 2 Fe at 2.07–2.19 Å
O ×1 at 0.5644 0.6933 0.8268; neighbours 2 Ti at 1.86–2.08 Å, 2 Fe at 2.10–2.15 Å
O ×1 at 0.5649 0.1953 0.8327; neighbours 2 Ti at 1.86–2.09 Å, 2 Fe at 2.05–2.16 Å
O ×1 at 0.4356 0.8099 0.1754; neighbours 2 Ti at 1.91–2.05 Å, 2 Fe at 2.10–2.12 Å
O ×1 at 0.4218 0.3045 0.1720; neighbours 2 Ti at 1.86–2.16 Å, 2 Fe at 2.04–2.15 Å
O ×1 at 0.3181 0.5537 0.0578; neighbours 2 Ti at 1.86–2.05 Å, 2 Fe at 2.08–2.20 Å
O ×1 at 0.3137 0.0484 0.0624; neighbours 2 Ti at 1.90–2.11 Å, 2 Fe at 2.07–2.10 Å
O ×1 at 0.1437 0.3090 0.4044; neighbours 2 Ti at 1.85–2.09 Å, 2 Fe at 2.07–2.19 Å
O ×1 at 0.1899 0.3543 0.9282; neighbours 2 Ti at 1.86–2.07 Å, 2 Fe at 2.09–2.17 Å
O ×1 at 0.1939 0.8505 0.9327; neighbours 2 Ti at 1.87–2.13 Å, 2 Fe at 2.02–2.20 Å
O ×1 at 0.0132 0.6135 0.2674; neighbours 3 Fe at 1.94–2.11 Å, 1 Ti at 2.02 Å
O ×1 at 0.0154 0.0971 0.2765; neighbours 3 Ti at 1.95–2.20 Å, 1 Fe at 2.23 Å
O ×1 at 0.8888 0.3631 0.1650; neighbours 2 Ti at 1.88–2.05 Å, 2 Fe at 2.09–2.20 Å
O ×1 at 0.7721 0.4674 0.5031; neighbours 1 Ti at 1.84 Å, 3 Fe at 2.06–2.17 Å
O ×1 at 0.6611 0.2212 0.3889; neighbours 2 Ti at 1.88–2.07 Å, 2 Fe at 2.04–2.23 Å
O ×1 at 0.5237 0.5221 0.2623; neighbours 2 Ti at 1.84–2.09 Å, 2 Fe at 2.08–2.20 Å
O ×1 at 0.5084 0.0239 0.2610; neighbours 2 Ti at 1.89–2.09 Å, 2 Fe at 2.08–2.14 Å
O ×1 at 0.3515 0.2745 0.6108; neighbours 2 Ti at 1.88–2.11 Å, 2 Fe at 2.00–2.21 Å
O ×1 at 0.2347 0.0257 0.4947; neighbours 2 Ti at 1.86–2.09 Å, 2 Fe at 2.10–2.14 Å
O ×1 at 0.1045 0.1379 0.8395; neighbours 2 Ti at 1.86–2.08 Å, 2 Fe at 2.08–2.16 Å
O ×1 at 0.8681 0.1834 0.5965; neighbours 2 Ti at 1.91–2.04 Å, 2 Fe at 2.03–2.21 Å
Volume 619.1 Å³ per formula unit, formation energy −14432 kJ/mol

### KCaNbWO6
Space group F-43m (No. 216), 40 atoms in the conventional cell
Cell: a = 7.900 Å
K ×4 at 0.2500 0.7500 0.2500; neighbours 12 O at 2.79 Å
Ca ×4 at 0.2500 0.2500 0.2500; neighbours 12 O at 2.79 Å
Nb ×4 at 0.0000 0.5000 0.0000; neighbours 6 O at 2.00 Å
W ×4 at 0.5000 0.0000 0.5000; neighbours 6 O at 1.95 Å
O ×24 at 0.2526 0.0000 0.5000; neighbours 1 W at 1.95 Å, 1 Nb at 2.00 Å, 2 K at 2.79 Å, 2 Ca at 2.79 Å
Volume 123.3 Å³ per formula unit, formation energy −2562 kJ/mol
Same arrangement of atoms: SrEuInHfO6, BaEuBiTiO6, KNiLaCeO6, KSrPrMnO6

### LaCo20P60
Space group C2/m (No. 12), 162 atoms in the conventional cell
Cell: a = 10.890 Å, b = 7.709 Å, c = 27.769 Å, β = 101.31 °
La ×2 at 0.0000 0.0000 0.0000; neighbours 12 P at 2.96–3.02 Å, 8 Co at 3.34 Å
Co ×8 at 0.0504 0.7519 0.1004; neighbours 6 P at 2.22–2.24 Å, 1 La at 3.34 Å
Co ×8 at 0.1503 0.2501 0.3006; neighbours 6 P at 2.21 Å
Co ×4 at 0.2500 0.7500 0.5000; neighbours 6 P at 2.22 Å
Co ×4 at 0.2500 0.7500 0.0000; neighbours 6 P at 2.23–2.26 Å, 2 La at 3.34 Å
Co ×8 at 0.8503 0.7499 0.2010; neighbours 6 P at 2.20–2.23 Å
Co ×8 at 0.4501 0.7499 0.4003; neighbours 6 P at 2.21 Å
P ×8 at 0.8951 0.6455 0.1325; neighbours 2 Co at 2.21 Å, 2 P at 2.24–2.29 Å
P ×8 at 0.4916 0.6451 0.3311; neighbours 2 Co at 2.21 Å, 2 P at 2.24–2.32 Å
P ×8 at 0.0908 0.6450 0.5301; neighbours 2 Co at 2.22 Å, 2 P at 2.24–2.33 Å
P ×8 at 0.1898 0.1451 0.7290; neighbours 2 Co at 2.22 Å, 2 P at 2.24–2.32 Å
P ×8 at 0.2829 0.6477 0.9273; neighbours 2 Co at 2.24–2.26 Å, 2 P at 2.28 Å, 1 La at 3.02 Å
P ×8 at 0.9412 0.6462 0.0300; neighbours 2 Co at 2.23 Å, 2 P at 2.25–2.29 Å, 1 La at 2.96 Å
P ×8 at 0.5422 0.6510 0.2301; neighbours 2 Co at 2.21 Å, 2 P at 2.24–2.33 Å
P ×8 at 0.1418 0.6511 0.4294; neighbours 2 Co at 2.22 Å, 2 P at 2.23–2.33 Å
P ×8 at 0.2416 0.1508 0.6285; neighbours 2 Co at 2.22 Å, 2 P at 2.23–2.33 Å
P ×8 at 0.3413 0.6494 0.8279; neighbours 2 Co at 2.22–2.24 Å, 2 P at 2.24–2.30 Å
P ×4 at 0.3240 0.5000 0.1619; neighbours 2 Co at 2.20 Å, 2 P at 2.24–2.30 Å
P ×4 at 0.9270 0.5000 0.3601; neighbours 2 Co at 2.22 Å, 2 P at 2.23–2.33 Å
P ×4 at 0.0267 0.0000 0.5590; neighbours 2 Co at 2.22 Å, 2 P at 2.23–2.32 Å
P ×4 at 0.6268 0.0000 0.7578; neighbours 2 Co at 2.23 Å, 2 P at 2.23–2.32 Å
P ×4 at 0.2330 0.0000 0.9570; neighbours 2 Co at 2.26 Å, 2 P at 2.28 Å, 1 La at 3.01 Å
P ×4 at 0.1507 0.5000 0.1029; neighbours 2 Co at 2.22 Å, 2 P at 2.24–2.28 Å
P ×4 at 0.2525 0.0000 0.3023; neighbours 2 Co at 2.22 Å, 2 P at 2.23–2.32 Å
P ×4 at 0.3522 0.5000 0.5012; neighbours 2 Co at 2.22 Å, 2 P at 2.23–2.32 Å
P ×4 at 0.4519 0.0000 0.7002; neighbours 2 Co at 2.22 Å, 2 P at 2.23–2.33 Å
P ×4 at 0.0551 0.0000 0.8975; neighbours 2 Co at 2.24 Å, 2 P at 2.29–2.30 Å, 1 La at 3.02 Å
Volume 1143.0 Å³ per formula unit, formation energy −4241 kJ/mol

### Cs3NdCl6
Space group Pbcm (No. 57), 80 atoms in the conventional cell
Cell: a = 8.153 Å, b = 13.014 Å, c = 26.443 Å
Cs ×8 at 0.6794 0.2566 0.8381; neighbours 8 Cl at 3.34–3.66 Å
Cs ×8 at 0.7594 0.5867 0.5507; neighbours 11 Cl at 3.54–4.29 Å
Cs ×8 at 0.8118 0.9080 0.6535; neighbours 8 Cl at 3.34–3.75 Å
Nd ×4 at 0.7600 0.5823 0.7500; neighbours 6 Cl at 2.71 Å
Nd ×4 at 0.2909 0.7500 0.0000; neighbours 6 Cl at 2.68–2.73 Å
Cl ×8 at 0.9585 0.8625 0.3282; neighbours 1 Nd at 2.72 Å, 4 Cs at 3.34–3.75 Å
Cl ×8 at 0.5393 0.8234 0.9413; neighbours 1 Nd at 2.73 Å, 5 Cs at 3.37–4.21 Å
Cl ×8 at 0.9416 0.3406 0.5583; neighbours 1 Nd at 2.71 Å, 5 Cs at 3.34–4.11 Å
Cl ×8 at 0.2844 0.9192 0.4420; neighbours 1 Nd at 2.68 Å, 5 Cs at 3.47–4.29 Å
Cl ×8 at 0.4475 0.0250 0.8251; neighbours 1 Nd at 2.71 Å, 4 Cs at 3.38–3.78 Å
Cl ×4 at 0.0974 0.8929 0.7500; neighbours 1 Nd at 2.72 Å, 4 Cs at 3.45 Å
Cl ×4 at 0.6242 0.7737 0.7500; neighbours 1 Nd at 2.73 Å, 4 Cs at 3.41–3.45 Å
Volume 350.7 Å³ per formula unit, formation energy −2417 kJ/mol